Crystal structures (calculated, ±1.2 kcal/mol per atom)

### NaPd2Pb
Space group Fm-3m (No. 225), 16 atoms in the conventional cell
Cell: a = 6.525 Å
Na ×4; neighbours 8 Pd at 2.83 Å, 6 Pb at 3.26 Å
Pd ×8; neighbours 4 Na at 2.83 Å, 4 Pb at 2.83 Å, 6 Pd at 3.26 Å
Pb ×4; neighbours 8 Pd at 2.83 Å, 6 Na at 3.26 Å
Volume 69.4 Å³ per formula unit, formation energy -24 kcal/mol
Same arrangement of atoms: VCo2Ga, Zr2TcAu, NbVTc2, Pd2CuZn

---

### NaSrPb2
Space group Pmm2 (No. 25), 4 atoms in the conventional cell
Cell: a = 4.697 Å, b = 4.934 Å, c = 5.228 Å
Na ×1; neighbours 8 Pb at 3.29–3.75 Å, 4 Sr at 3.51–3.68 Å
Sr ×1; neighbours 8 Pb at 3.43–3.56 Å, 4 Na at 3.51–3.68 Å, 2 Sr at 4.70 Å
Pb ×1; neighbours 2 Pb at 3.25 Å, 4 Na at 3.29–3.75 Å, 4 Sr at 3.43 Å
Pb ×1; neighbours 2 Pb at 3.25 Å, 4 Na at 3.41 Å, 4 Sr at 3.47–3.56 Å
Volume 121.1 Å³ per formula unit, formation energy -40 kcal/mol

---

### NaTl2Pb
Space group Fm-3m (No. 225), 16 atoms in the conventional cell
Cell: a = 7.616 Å
Na ×4; neighbours 8 Tl at 3.30 Å, 6 Pb at 3.81 Å
Tl ×8; neighbours 4 Pb at 3.30 Å, 4 Na at 3.30 Å
Pb ×4; neighbours 8 Tl at 3.30 Å, 6 Na at 3.81 Å
Volume 110.4 Å³ per formula unit, formation energy -11 kcal/mol
Same arrangement of atoms: DyCdHg2, YbPrAg2, LaPmZn2, MgLuZn2

---

### NaYPb2
Space group I4/mmm (No. 139), 8 atoms in the conventional cell
Cell: a = 4.844 Å, c = 8.992 Å
Na ×2; neighbours 8 Pb at 3.30 Å, 4 Y at 3.42 Å
Y ×2; neighbours 8 Pb at 3.30 Å, 4 Na at 3.42 Å
Pb ×4; neighbours 4 Y at 3.30 Å, 4 Na at 3.30 Å, 4 Pb at 3.42 Å
Volume 105.5 Å³ per formula unit, formation energy -38 kcal/mol
Same arrangement of atoms: MnPt2Cu, ScHg2In, Pd2AgTl, MnPd2Au

---

### NaYbPb2
Space group Fm-3m (No. 225), 16 atoms in the conventional cell
Cell: a = 7.640 Å
Na ×4; neighbours 8 Pb at 3.31 Å, 6 Yb at 3.82 Å
Yb ×4; neighbours 8 Pb at 3.31 Å, 6 Na at 3.82 Å
Pb ×8; neighbours 4 Yb at 3.31 Å, 4 Na at 3.31 Å
Volume 111.5 Å³ per formula unit, formation energy -38 kcal/mol
Same arrangement of atoms: ZrNi2Sn, SmCdHg2, Li2HgTl, LaEuCd2

---

### Na3Pd
Space group Fm-3m (No. 225), 16 atoms in the conventional cell
Cell: a = 7.140 Å
Na ×8; neighbours 10 Na at 3.09–3.57 Å, 4 Pd at 3.09 Å
Na ×4; neighbours 8 Na at 3.09 Å, 6 Pd at 3.57 Å
Pd ×4; neighbours 14 Na at 3.09–3.57 Å
Volume 91.0 Å³ per formula unit, formation energy 4 kcal/mol
Same arrangement of atoms: YCd3, K3Th, Li3Rh, Rb3Os

---

### NaPd3
Space group I4/mmm (No. 139), 8 atoms in the conventional cell
Cell: a = 3.932 Å, c = 7.927 Å
Na ×2; neighbours 12 Pd at 2.78 Å, 4 Na at 3.93 Å
Pd ×4; neighbours 8 Pd at 2.78 Å, 4 Na at 2.79 Å
Pd ×2; neighbours 4 Na at 2.78 Å, 8 Pd at 2.79 Å
Volume 61.3 Å³ per formula unit, formation energy 6 kcal/mol
Same arrangement of atoms: PmEr3, FeNi3, PrTm3, BaPm3

---

### Na3Pd
Space group Fm-3m (No. 225), 16 atoms in the conventional cell
Cell: a = 7.135 Å
Na ×8; neighbours 10 Na at 3.09–3.57 Å, 4 Pd at 3.09 Å
Na ×4; neighbours 8 Na at 3.09 Å, 6 Pd at 3.57 Å
Pd ×4; neighbours 14 Na at 3.09–3.57 Å
Volume 90.8 Å³ per formula unit, formation energy 4 kcal/mol
Same arrangement of atoms: Cs3Sb, Na3Cu, Ba3Eu, Eu3Th